# NaMo4O6 polymorphs (calculated, ±1.7 kcal/mol)

1) P4/mbm, 128.5 Å³ per formula unit, relative energy 0.0 kcal/mol
   Na: 8 O at 2.70 Å
   Mo: 4 to 5 O at 2.01–2.06 Å, 6 to 7 Mo at 2.71–2.88 Å
   O: 3 Mo at 2.01–2.06 Å, 0 to 2 Na at 2.70 Å

2) P1, 128.6 Å³ per formula unit, relative energy 76.5 kcal/mol
   Na: 6 to 8 O at 2.14–2.85 Å
   Mo: 4 to 5 O at 1.90–2.34 Å, 1 to 3 Mo at 2.48–2.88 Å
   O: 2 to 4 Mo at 1.90–2.34 Å, 1 to 2 Na at 2.14–2.85 Å

3) P-1, 130.6 Å³ per formula unit, relative energy 108.4 kcal/mol
   Na: 4 to 6 O at 2.16–3.02 Å
   Mo: 4 to 6 O at 1.94–2.74 Å, 1 to 2 Mo at 2.31–2.70 Å
   O: 3 to 5 Mo at 1.94–2.74 Å, 0 to 1 Na at 2.16–3.02 Å

---

# NaMoAsO6 polymorphs (±1.4 kcal/mol)

a) Pca2_1, 122.1 Å³ per formula unit, energy above the lowest 0.0 kcal/mol
   Na: 6 O at 2.31–2.51 Å
   Mo: 6 O at 1.71–2.18 Å
   As: 4 O at 1.66–1.69 Å
   O: 0 to 1 As at 1.66–1.69 Å, 1 Mo at 1.71–2.18 Å, 0 to 2 Na at 2.31–2.51 Å

b) P2_12_12_1, 122.0 Å³ per formula unit, energy above the lowest 0.2 kcal/mol
   Na: 6 O at 2.33–2.53 Å
   Mo: 6 O at 1.71–2.18 Å
   As: 4 O at 1.66–1.70 Å
   O: 0 to 1 As at 1.66–1.70 Å, 1 Mo at 1.71–2.18 Å, 0 to 2 Na at 2.33–2.53 Å

---

# NaMoO3 polymorphs (±3 kJ/mol)

A) R-3c, 56.5 Å³ per formula unit, relative energy 0.0 kJ/mol
   Na: 12 O at 2.49–2.93 Å
   Mo: 6 O at 1.93 Å
   O: 2 Mo at 1.93 Å, 4 Na at 2.49–2.93 Å
B) Pm-3m, 57.3 Å³ per formula unit, relative energy 1.6 kJ/mol
   Na: 12 O at 2.73 Å
   Mo: 6 O at 1.93 Å
   O: 2 Mo at 1.93 Å, 4 Na at 2.73 Å